# Relaxed crystal structures (computed, ±0.07 eV/atom)

### KMnO2
Space group Pnnm (No. 58), 8 atoms in the conventional cell
Cell: a = 6.380 Å, b = 6.494 Å, c = 2.844 Å
K ×2 at 0.5000 0.5000 0.0000; neighbours 6 O at 2.70 Å
Mn ×2 at 0.0000 0.5000 0.0000; neighbours 4 O at 1.90 Å
O ×4 at 0.1591 0.6149 0.5000; neighbours 2 Mn at 1.90 Å, 3 K at 2.70 Å
Volume 58.9 Å³ per formula unit, formation energy -1.865 eV/atom

### YbAcCd2
Space group Fm-3m (No. 225), 16 atoms in the conventional cell
Cell: a = 7.840 Å
Ac ×4 at 0.0000 0.0000 0.0000; neighbours 8 Cd at 3.39 Å, 6 Yb at 3.92 Å
Yb ×4 at 0.0000 0.5000 0.0000; neighbours 8 Cd at 3.39 Å, 6 Ac at 3.92 Å
Cd ×8 at 0.7500 0.7500 0.2500; neighbours 4 Ac at 3.39 Å, 4 Yb at 3.39 Å
Volume 120.5 Å³ per formula unit, formation energy -0.331 eV/atom
Same arrangement of atoms: Li2AgBi, Mg2SmHo, CeEuZn2, YTmTl2

### PuRe2
Space group P6_3/mmc (No. 194), 12 atoms in the conventional cell
Cell: a = 5.379 Å, c = 8.742 Å
Pu ×4 at 0.3333 0.6667 0.4357; neighbours 12 Re at 3.14–3.16 Å, 4 Pu at 3.25–3.30 Å
Re ×2 at 0.0000 0.0000 0.5000; neighbours 6 Re at 2.70 Å, 6 Pu at 3.16 Å
Re ×6 at 0.8300 0.1700 0.2500; neighbours 6 Re at 2.64–2.74 Å, 6 Pu at 3.14 Å
Volume 54.8 Å³ per formula unit, formation energy -0.001 eV/atom
Same arrangement of atoms: TmRe2, YbCu2, SrMg2, Li2Ca

---

# Relaxed crystal structures (±1.2 kcal/mol per atom)

### NaNdTiNbO6F
Space group Ima2 (No. 46), 44 atoms in the conventional cell
Cell: a = 7.083 Å, b = 10.109 Å, c = 7.593 Å
Na ×4; neighbours 2 F at 2.18 Å, 6 O at 2.47–2.99 Å
Nd ×4; neighbours 2 F at 2.29 Å, 6 O at 2.44–2.66 Å
Ti ×4; neighbours 6 O at 1.94–1.96 Å
Nb ×4; neighbours 6 O at 1.83–2.26 Å
O ×4; neighbours 2 Ti at 1.94 Å, 2 Nd at 2.49–2.66 Å
O ×4; neighbours 2 Nb at 1.83–2.26 Å, 2 Na at 2.52 Å
O ×8; neighbours 1 Ti at 1.95 Å, 1 Nb at 1.98 Å, 1 Na at 2.47 Å, 1 Nd at 2.51 Å
O ×8; neighbours 1 Ti at 1.96 Å, 1 Nb at 1.96 Å, 1 Nd at 2.44 Å, 1 Na at 2.99 Å
F ×4; neighbours 2 Na at 2.18 Å, 2 Nd at 2.29 Å
Volume 135.9 Å³ per formula unit, formation energy −829 kcal/mol

---

### Li4ZrF8
Space group Pnma (No. 62), 52 atoms in the conventional cell
Cell: a = 9.476 Å, b = 9.519 Å, c = 5.605 Å
Li ×8; neighbours 6 F at 1.92–2.02 Å
Li ×8; neighbours 6 F at 1.91–2.18 Å
Zr ×4; neighbours 8 F at 2.02–2.24 Å
F ×8; neighbours 3 Li at 1.95–2.04 Å, 1 Zr at 2.10 Å
F ×4; neighbours 2 Li at 1.91 Å, 1 Zr at 2.03 Å
F ×8; neighbours 3 Li at 1.94–2.00 Å, 1 Zr at 2.09 Å
F ×4; neighbours 2 Li at 1.98 Å, 1 Zr at 2.02 Å
F ×8; neighbours 4 Li at 1.92–2.18 Å, 1 Zr at 2.24 Å
Volume 126.4 Å³ per formula unit, formation energy −1059 kcal/mol

---

### K6H32Te3O28
Space group P1 (No. 1), 69 atoms in the conventional cell
Cell: a = 7.937 Å, b = 9.264 Å, c = 9.905 Å, α = 102.00 °, β = 105.37 °, γ = 95.48 °
K: neighbours 8 to 9 O at 2.64–3.46 Å
Te: neighbours 6 O at 1.85–2.00 Å
H: neighbours 1 O at 0.96–0.99 Å
O: neighbours 0 to 2 H at 0.96–0.99 Å, 0 to 2 Te at 1.85–2.00 Å, 0 to 3 K at 2.64–3.46 Å
Volume 678.1 Å³ per formula unit, formation energy −2061 kcal/mol

---

### KNb2PSe10
Space group Pc (No. 7), 56 atoms in the conventional cell
Cell: a = 7.261 Å, b = 15.519 Å, c = 13.523 Å, β = 106.73 °
K ×2; neighbours 11 Se at 3.32–4.17 Å
K ×2; neighbours 10 Se at 3.34–4.14 Å
Nb ×2; neighbours 8 Se at 2.60–2.76 Å
Nb ×2; neighbours 8 Se at 2.60–2.77 Å
Nb ×2; neighbours 8 Se at 2.59–2.78 Å
Nb ×2; neighbours 8 Se at 2.59–2.76 Å
P ×2; neighbours 4 Se at 2.14–2.23 Å
P ×2; neighbours 4 Se at 2.15–2.24 Å
Se ×2; neighbours 1 Se at 2.30 Å, 2 Nb at 2.60–2.63 Å, 1 K at 4.15 Å
Se ×2; neighbours 1 Se at 2.32 Å, 2 Nb at 2.69 Å, 1 K at 3.75 Å
Se ×2; neighbours 1 Se at 2.30 Å, 2 Nb at 2.62–2.65 Å, 1 K at 3.69 Å
Se ×2; neighbours 1 Se at 2.30 Å, 2 Nb at 2.59–2.63 Å, 1 K at 4.17 Å
Se ×2; neighbours 1 Se at 2.34 Å, 2 Nb at 2.67–2.74 Å, 1 K at 3.52 Å
Se ×2; neighbours 1 Se at 2.30 Å, 2 Nb at 2.62–2.64 Å
Se ×2; neighbours 1 P at 2.21 Å, 1 Nb at 2.71 Å, 1 K at 3.78 Å
Se ×2; neighbours 1 Se at 2.32 Å, 2 Nb at 2.71 Å, 1 K at 3.60 Å
Se ×2; neighbours 1 P at 2.20 Å, 1 Nb at 2.71 Å, 1 K at 3.44 Å
Se ×2; neighbours 1 Se at 2.34 Å, 2 Nb at 2.70 Å, 1 K at 4.06 Å
Se ×2; neighbours 1 P at 2.21 Å, 1 Nb at 2.75 Å, 2 K at 3.35–4.09 Å
Se ×2; neighbours 1 P at 2.22 Å, 1 Nb at 2.76 Å, 2 K at 3.46–3.96 Å
Se ×2; neighbours 1 Se at 2.32 Å, 2 Nb at 2.63–2.67 Å, 1 K at 3.51 Å
Se ×2; neighbours 1 P at 2.23 Å, 2 Nb at 2.76 Å
Se ×2; neighbours 1 Se at 2.32 Å, 2 Nb at 2.60–2.63 Å, 1 K at 3.65 Å
Se ×2; neighbours 1 Se at 2.31 Å, 2 Nb at 2.59–2.65 Å, 1 K at 3.49 Å
Se ×2; neighbours 1 P at 2.24 Å, 2 Nb at 2.76–2.78 Å, 1 K at 4.14 Å
Se ×2; neighbours 1 Se at 2.31 Å, 2 Nb at 2.62–2.69 Å, 1 K at 3.69 Å
Se ×2; neighbours 1 P at 2.14 Å, 1 K at 3.32 Å
Se ×2; neighbours 1 P at 2.15 Å, 2 K at 3.34–3.52 Å
Volume 364.9 Å³ per formula unit, formation energy −217 kcal/mol